# Polymorphs of Li3MnF6 (computed, ±7 meV/atom)

1) Cc, 101.7 Å³ per formula unit, relative energy 40 meV/atom
   Li: 5 to 6 F at 1.84–2.24 Å
   Mn: 6 F at 1.83–2.02 Å
   F: 2 to 3 Li at 1.84–2.24 Å, 1 Mn at 1.83–2.02 Å
2) P1, 102.7 Å³ per formula unit, relative energy 35 meV/atom
   Li: 5 to 6 F at 1.87–2.16 Å
   Mn: 6 F at 1.82–2.08 Å
   F: 1 Mn at 1.82–2.08 Å, 2 to 3 Li at 1.87–2.16 Å
3) C2/c, 101.4 Å³ per formula unit, relative energy 0 meV/atom
   Li: 4 to 6 F at 1.81–2.32 Å
   Mn: 6 F at 1.84–2.09 Å
   F: 1 Mn at 1.84–2.09 Å, 2 to 3 Li at 1.81–2.32 Å
4) P1, 101.3 Å³ per formula unit, relative energy 23 meV/atom
   Li: 4 to 6 F at 1.77–2.29 Å
   Mn: 6 F at 1.82–2.10 Å
   F: 1 Mn at 1.82–2.10 Å, 2 to 3 Li at 1.77–2.29 Å

---

# Polymorphs of Li3MnFe3O8 (±2 kcal/mol)

1) R-3m, 141.5 Å³ per formula unit, relative energy 0.0 kcal/mol; a = 5.835 Å, c = 14.391 Å
   Li (0.500, 0.000, 0.500): 6 O at 2.12 Å
   Mn (0.333, 0.667, 0.667): 6 O at 1.90 Å
   Fe (0.833, 0.667, 0.667): 6 O at 2.01–2.03 Å
   O (0.333, 0.667, 0.409): 3 Fe at 2.01 Å, 3 Li at 2.13 Å
   O (0.824, 0.647, 0.406): 1 Mn at 1.90 Å, 2 Fe at 2.03 Å, 2 Li at 2.12 Å

2) C2/m, 141.3 Å³ per formula unit, relative energy 18.3 kcal/mol; a = 10.113 Å, b = 5.811 Å, c = 5.887 Å, β = 125.2 °
   Li (0.500, 0.000, 0.500): 6 O at 2.19–2.22 Å
   Li (0.250, 0.750, 0.500): 6 O at 2.10–2.16 Å
   Mn (0.000, 0.000, 0.000): 6 O at 1.92–1.94 Å
   Fe (0.750, 0.750, 0.000): 6 O at 1.98–2.04 Å
   Fe (0.000, 0.500, 0.000): 6 O at 1.96–2.00 Å
   O (0.235, 0.000, 0.228): 1 Mn at 1.94 Å, 2 Fe at 2.04 Å, 3 Li at 2.10–2.19 Å
   O (0.237, 0.500, 0.216): 3 Fe at 1.96–1.98 Å, 2 Li at 2.16 Å
   O (0.495, 0.741, 0.219): 1 Mn at 1.92 Å, 2 Fe at 2.00–2.03 Å, 2 Li at 2.12–2.22 Å

3) P6_3mc, 135.2 Å³ per formula unit, relative energy 9.6 kcal/mol; a = 5.769 Å, c = 9.383 Å
   Li (0.827, 0.653, 0.556): 6 O at 1.95–2.20 Å
   Mn (0.667, 0.333, 0.015): 6 O at 1.93 Å
   Fe (0.832, 0.664, 0.289): 6 O at 1.98–2.05 Å
   O (0.831, 0.662, 0.908): 1 Mn at 1.93 Å, 2 Fe at 2.02 Å, 2 Li at 2.20 Å
   O (0.961, 0.480, 0.148): 1 Mn at 1.93 Å, 2 Li at 1.95 Å, 2 Fe at 2.05 Å
   O (0.667, 0.333, 0.404): 3 Fe at 1.98 Å, 3 Li at 2.14 Å
   O (0.000, 0.000, 0.677): 3 Fe at 1.98 Å, 3 Li at 2.07 Å

---

# Polymorphs of Li3MnO4 (±7 meV/atom)

A) I-43m, 64.8 Å³ per formula unit, energy above the lowest 0 meV/atom; a = 8.035 Å
   Li (0.874, 0.126, 0.618): 6 O at 2.01–2.18 Å
   Mn (0.365, 0.365, 0.365): 6 O at 1.76–2.00 Å
   O (0.612, 0.612, 0.612): 3 Mn at 2.00 Å, 3 Li at 2.18 Å
   O (0.353, 0.879, 0.121): 1 Mn at 1.76 Å, 5 Li at 2.01–2.13 Å

B) Cmmm, 64.5 Å³ per formula unit, energy above the lowest 30 meV/atom; a = 5.819 Å, b = 7.913 Å, c = 2.800 Å
   Li (0.750, 0.250, 0.500): 6 O at 1.98–2.03 Å
   Li (0.000, 0.500, 0.000): 6 O at 2.12–2.15 Å
   Mn (0.000, 0.000, 0.000): 6 O at 1.80–1.92 Å, 2 Mn at 2.80 Å
   O (0.726, 0.500, 0.500): 2 Mn at 1.92 Å, 4 Li at 1.98–2.12 Å
   O (0.000, 0.772, 0.000): 1 Mn at 1.80 Å, 5 Li at 2.03–2.15 Å

---

# Polymorphs of Li3MnP2 (±0.9 kcal/mol)

a) P-4m2, 96.2 Å³ per formula unit, relative energy 1.4 kcal/mol
   Li: 4 P at 2.45–2.56 Å, 2 to 6 Li at 2.88 Å, 0 to 4 Mn at 2.88 Å
   Mn: 4 P at 2.45 Å, 6 Li at 2.88 Å
   P: 6 Li at 2.45–2.56 Å, 2 Mn at 2.45 Å

b) P222_1, 96.7 Å³ per formula unit, relative energy 0.0 kcal/mol
   Li: 4 P at 2.44–2.64 Å, 2 to 6 Li at 2.72–2.92 Å, 0 to 4 Mn at 2.87–2.98 Å
   Mn: 4 P at 2.39–2.49 Å, 5 to 6 Li at 2.87–2.98 Å, 0 to 1 Mn at 3.02 Å
   P: 2 Mn at 2.39–2.49 Å, 6 Li at 2.44–2.64 Å

c) P4_2/nmc, 96.2 Å³ per formula unit, relative energy 1.1 kcal/mol
   Li: 4 P at 2.45–2.59 Å, 2 to 5 Li at 2.82–2.89 Å, 1 to 4 Mn at 2.89–2.94 Å
   Mn: 4 P at 2.45 Å, 6 Li at 2.89–2.94 Å
   P: 6 Li at 2.45–2.59 Å, 2 Mn at 2.45 Å

---

# Polymorphs of Li3MnSi2O7 (±8 kJ/mol)

1) Pnma, 132.7 Å³ per formula unit, relative energy 27.1 kJ/mol; a = 8.845 Å, b = 12.242 Å, c = 4.902 Å
   Li: 3 to 5 O at 1.91–2.16 Å
   Mn: 6 O at 1.90–2.24 Å
   Si: 4 O at 1.60–1.66 Å
   O: 1 to 2 Si at 1.60–1.66 Å, 0 to 1 Mn at 1.90–2.24 Å, 1 to 2 Li at 1.91–2.16 Å
2) P1, 135.5 Å³ per formula unit, relative energy 77.2 kJ/mol; a = 4.656 Å, b = 5.009 Å, c = 6.757 Å, α = 102.2 °, β = 90.8 °, γ = 117.5 °
   Li: 4 O at 1.81–2.25 Å
   Mn: 5 O at 1.89–2.13 Å
   Si: 4 O at 1.57–1.66 Å
   O: 1 to 2 Si at 1.57–1.66 Å, 1 to 2 Li at 1.81–2.25 Å, 0 to 1 Mn at 1.89–2.13 Å
3) P2_1, 133.2 Å³ per formula unit, relative energy 0.0 kJ/mol; a = 8.359 Å, b = 12.839 Å, c = 8.482 Å, β = 118.6 °
   Li: 3 to 5 O at 1.79–2.43 Å
   Mn: 5 to 6 O at 1.91–2.28 Å
   Si: 4 O at 1.57–1.67 Å
   O: 1 to 2 Si at 1.57–1.67 Å, 1 to 2 Li at 1.79–2.43 Å, 0 to 1 Mn at 1.91–2.28 Å

---

# Polymorphs of Li3MnSi6O15 (±7 meV/atom)

1) P2_1/c, 296.5 Å³ per formula unit, energy above the lowest 0 meV/atom
   Li: 4 O at 1.83–2.17 Å
   Mn: 6 O at 1.89–2.15 Å
   Si: 4 O at 1.57–1.66 Å
   O: 1 to 2 Si at 1.57–1.66 Å, 0 to 2 Li at 1.83–2.17 Å, 0 to 1 Mn at 1.89–2.15 Å
2) P2_1/c, 280.7 Å³ per formula unit, energy above the lowest 7 meV/atom
   Li: 4 O at 1.88–2.28 Å
   Mn: 6 O at 1.88–2.28 Å
   Si: 4 O at 1.57–1.67 Å
   O: 1 to 2 Si at 1.57–1.67 Å, 0 to 1 Mn at 1.88–2.28 Å, 0 to 2 Li at 1.88–2.28 Å